# Relaxed crystal structure (calculated, from a machine-learned potential, ±0.7 kcal/mol per atom)

RbTbS2O9
Space group P2_1/c (No. 14), 52 atoms in the conventional cell
Cell: a = 9.826 Å, b = 8.902 Å, c = 10.252 Å, β = 118.14 °
Rb ×4 at 0.7607 0.7286 0.7712; neighbours 11 O at 2.78–3.70 Å
Tb ×4 at 0.2555 0.6414 0.5108; neighbours 9 O at 2.33–2.69 Å
S ×4 at 0.0575 0.8627 0.1673; neighbours 4 O at 1.47 Å
S ×4 at 0.4578 0.8339 0.8600; neighbours 4 O at 1.46 Å
O ×4 at 0.5291 0.2537 0.5082; neighbours 1 S at 1.48 Å, 1 Tb at 2.40 Å, 1 Rb at 2.94 Å
O ×4 at 0.0834 0.7766 0.2992; neighbours 1 S at 1.47 Å, 1 Tb at 2.36 Å, 1 Rb at 3.05 Å
O ×4 at 0.4417 0.7279 0.7443; neighbours 1 S at 1.46 Å, 1 Tb at 2.35 Å, 1 Rb at 3.01 Å
O ×4 at 0.3194 0.5705 0.3106; neighbours 1 S at 1.48 Å, 1 Tb at 2.50 Å, 1 Rb at 2.79 Å
O ×4 at 0.2517 0.9422 0.5294; neighbours 1 Tb at 2.69 Å, 1 Rb at 3.31 Å
O ×4 at 0.0466 0.7619 0.0479; neighbours 1 S at 1.48 Å, 1 Tb at 2.41 Å, 1 Rb at 2.92 Å
O ×4 at 0.1876 0.9638 0.1979; neighbours 1 S at 1.47 Å, 1 Tb at 2.49 Å, 1 Rb at 2.78 Å
O ×4 at 0.9128 0.9464 0.1188; neighbours 1 S at 1.47 Å, 1 Tb at 2.33 Å, 2 Rb at 3.05–3.70 Å
O ×4 at 0.4031 0.4242 0.6008; neighbours 1 S at 1.47 Å, 1 Tb at 2.33 Å, 2 Rb at 3.06–3.63 Å
Volume 197.7 Å³ per formula unit, formation energy -596 kcal/mol

---

# Relaxed crystal structures (±0.03 eV per atom)

RbTlS2O8
Space group R32 (No. 155), 36 atoms in the conventional cell
Cell: a = 4.844 Å, c = 25.416 Å
Rb ×3 at 0.3333 0.6667 0.6667; neighbours 12 O at 2.93–3.33 Å
Tl ×3 at 0.0000 0.0000 0.5000; neighbours 6 O at 2.21 Å
S ×6 at 0.3333 0.6667 0.4249; neighbours 4 O at 1.44–1.49 Å
O ×6 at 0.3333 0.6667 0.3682; neighbours 1 S at 1.44 Å, 3 Rb at 2.93 Å
O ×18 at 0.3753 0.3274 0.5551; neighbours 1 S at 1.49 Å, 1 Tl at 2.21 Å, 1 Rb at 3.33 Å
Volume 172.2 Å³ per formula unit, formation energy -19.05 eV per formula unit

---

Rb3TmS3O12
Space group Cc (No. 9), 76 atoms in the conventional cell
Cell: a = 11.128 Å, b = 15.178 Å, c = 9.024 Å, β = 126.12 °
Rb ×4 at 0.2398 0.7129 0.8909; neighbours 11 O at 2.81–3.58 Å
Rb ×4 at 0.1504 0.4890 0.1158; neighbours 10 O at 2.76–3.40 Å
Rb ×4 at 0.7590 0.5785 0.0750; neighbours 10 O at 2.81–3.63 Å
Tm ×4 at 0.4987 0.3449 0.0169; neighbours 7 O at 2.21–2.41 Å
S ×4 at 0.8853 0.3641 0.2934; neighbours 3 O at 1.51–1.54 Å
S ×4 at 0.1778 0.6840 0.3529; neighbours 4 O at 1.45–1.49 Å
S ×4 at 0.4874 0.5469 0.1639; neighbours 4 O at 1.46–1.50 Å
O ×4 at 0.5820 0.5312 0.6955; neighbours 1 S at 1.50 Å, 1 Tm at 2.29 Å, 2 Rb at 2.86–3.22 Å
O ×4 at 0.9793 0.3310 0.0291; neighbours 4 Rb at 2.82–3.58 Å
O ×4 at 0.3363 0.5301 0.0012; neighbours 1 S at 1.46 Å, 3 Rb at 2.82–2.93 Å
O ×4 at 0.0624 0.6227 0.3132; neighbours 1 S at 1.45 Å, 3 Rb at 2.81–3.21 Å
O ×4 at 0.9710 0.7235 0.8636; neighbours 1 S at 1.54 Å, 1 Tm at 2.21 Å, 2 Rb at 2.86–3.58 Å
O ×4 at 0.9692 0.5813 0.7429; neighbours 1 S at 1.51 Å, 4 Rb at 3.04–3.18 Å
O ×4 at 0.2470 0.6556 0.2617; neighbours 1 S at 1.49 Å, 1 Tm at 2.35 Å, 2 Rb at 2.76–3.41 Å
O ×4 at 0.3043 0.3135 0.0515; neighbours 1 S at 1.49 Å, 1 Tm at 2.41 Å, 3 Rb at 3.40–3.63 Å
O ×4 at 0.4862 0.4468 0.8271; neighbours 1 S at 1.48 Å, 1 Tm at 2.25 Å, 2 Rb at 3.19 Å
O ×4 at 0.7370 0.3421 0.1123; neighbours 1 S at 1.52 Å, 1 Tm at 2.26 Å, 2 Rb at 2.81–3.63 Å
O ×4 at 0.5503 0.6266 0.1450; neighbours 1 S at 1.46 Å, 3 Rb at 2.84–3.13 Å
O ×4 at 0.6163 0.7260 0.7933; neighbours 1 S at 1.48 Å, 1 Tm at 2.29 Å, 1 Rb at 3.04 Å
Volume 307.8 Å³ per formula unit, formation energy -37.81 eV per formula unit